Relaxed crystal structures (calculated, machine-learned potential, ±0.7 kcal/mol per atom)

Na6CaZr3Si2P4O24
Space group P1 (No. 1), 120 atoms in the conventional cell
Cell: a = 9.045 Å, b = 9.063 Å, c = 22.507 Å, α = 90.06 °, β = 90.51 °, γ = 119.88 °
Na: neighbours 5 to 8 O at 2.26–3.00 Å
Ca: neighbours 6 O at 2.19–2.47 Å
Zr: neighbours 6 O at 1.98–2.26 Å
Si: neighbours 4 O at 1.57–1.66 Å
P: neighbours 4 O at 1.50–1.57 Å
O: neighbours 0 to 1 P at 1.50–1.57 Å, 0 to 1 Ca at 2.19–2.47 Å, 0 to 3 Na at 2.26–3.00 Å, 0 to 1 Zr at 1.98–2.26 Å, 0 to 1 Si at 1.57–1.66 Å
Volume 533.2 Å³ per formula unit, formation energy −2751 kcal/mol

Na7CaZr3Si3P3O24
Space group P1 (No. 1), 123 atoms in the conventional cell
Cell: a = 9.086 Å, b = 9.103 Å, c = 22.081 Å, α = 89.34 °, β = 89.74 °, γ = 60.15 °
Na: neighbours 6 to 8 O at 2.21–3.05 Å
Ca: neighbours 6 to 7 O at 2.18–3.12 Å
Zr: neighbours 6 O at 1.97–2.26 Å
Si: neighbours 4 O at 1.57–1.67 Å
P: neighbours 4 O at 1.50–1.58 Å
O: neighbours 0 to 1 P at 1.50–1.58 Å, 0 to 1 Ca at 2.18–3.12 Å, 0 to 4 Na at 2.21–3.05 Å, 0 to 1 Zr at 1.97–2.26 Å, 0 to 1 Si at 1.57–1.67 Å
Volume 528.0 Å³ per formula unit, formation energy −2821 kcal/mol


Relaxed crystal structures (±0.03 eV/atom)

Na7Ca2Zr2SiP5O24
Space group P1 (No. 1), 123 atoms in the conventional cell
Cell: a = 9.026 Å, b = 9.039 Å, c = 22.233 Å, α = 89.86 °, β = 89.77 °, γ = 60.77 °
Na: neighbours 5 to 9 O at 2.17–3.03 Å
Ca: neighbours 6 to 7 O at 2.17–3.05 Å
Zr: neighbours 6 to 7 O at 1.98–2.39 Å
Si: neighbours 4 O at 1.58–1.69 Å
P: neighbours 4 O at 1.49–1.58 Å
O: neighbours 0 to 1 P at 1.49–1.58 Å, 0 to 1 Zr at 1.98–2.39 Å, 0 to 3 Na at 2.17–3.03 Å, 0 to 1 Si at 1.58–1.69 Å, 0 to 1 Ca at 2.17–3.05 Å
Volume 527.7 Å³ per formula unit, formation energy -2.896 eV/atom

---

Na8CaZr3Si4P2O24
Space group P1 (No. 1), 126 atoms in the conventional cell
Cell: a = 9.150 Å, b = 9.161 Å, c = 22.160 Å, α = 89.65 °, β = 89.82 °, γ = 60.06 °
Na: neighbours 6 to 8 O at 2.27–3.04 Å
Ca: neighbours 6 O at 2.19–2.43 Å
Zr: neighbours 6 O at 1.96–2.27 Å
Si: neighbours 4 O at 1.59–1.67 Å
P: neighbours 4 O at 1.51–1.56 Å
O: neighbours 0 to 1 P at 1.51–1.56 Å, 0 to 1 Ca at 2.19–2.43 Å, 0 to 4 Na at 2.27–3.04 Å, 0 to 1 Zr at 1.96–2.27 Å, 0 to 1 Si at 1.59–1.67 Å
Volume 536.5 Å³ per formula unit, formation energy -2.988 eV/atom

---

Na6CaSn7P12O48
Space group P1 (No. 1), 222 atoms in the conventional cell
Cell: a = 8.649 Å, b = 14.966 Å, c = 22.215 Å, α = 89.98 °, β = 89.79 °, γ = 89.99 °
Na: neighbours 5 to 8 O at 2.21–3.05 Å
Ca: neighbours 6 to 7 O at 2.19–2.80 Å
Sn: neighbours 6 O at 1.97–2.07 Å
P: neighbours 4 O at 1.49–1.56 Å
O: neighbours 1 P at 1.49–1.56 Å, 0 to 1 Sn at 1.97–2.07 Å, 0 to 3 Na at 2.21–3.05 Å, 0 to 1 Ca at 2.19–2.80 Å
Volume 958.5 Å³ per formula unit, formation energy -2.447 eV/atom

---

Na12Ca5TaP9O36
Space group P3c1 (No. 158), 126 atoms in the conventional cell
Cell: a = 9.166 Å, c = 22.270 Å
Na ×6 at 0.6705 0.9966 0.2364
Na ×6 at 0.2967 0.3381 0.5864
Na ×6 at 0.9945 0.6846 0.8945
Na ×2 at 0.0000 0.0000 0.4931
Na ×2 at 0.6667 0.3333 0.8312
Na ×2 at 0.3333 0.6667 0.1665
Ca ×2 at 0.0000 0.0000 0.3384
Ca ×2 at 0.0000 0.0000 0.6453
Ca ×2 at 0.6667 0.3333 0.6917
Ca ×2 at 0.3333 0.6667 0.0124
Ca ×2 at 0.3333 0.6667 0.3169
Ta ×2 at 0.6667 0.3333 0.9881
P ×6 at 0.3112 0.9868 0.2474
P ×6 at 0.9642 0.3334 0.5856
P ×6 at 0.6439 0.6589 0.9257
O ×6 at 0.1847 0.9254 0.2999
O ×6 at 0.7611 0.9715 0.6898
O ×6 at 0.8758 0.3240 0.6436
O ×6 at 0.4979 0.3512 0.0338
O ×6 at 0.5877 0.6909 0.9857
O ×6 at 0.0985 0.6025 0.3793
O ×6 at 0.9972 0.8101 0.4081
O ×6 at 0.9683 0.1724 0.5724
O ×6 at 0.7189 0.1693 0.7600
O ×6 at 0.6824 0.5080 0.9305
O ×6 at 0.3517 0.4895 0.0843
O ×6 at 0.3868 0.8715 0.2421
Volume 810.2 Å³ per formula unit, formation energy -2.805 eV/atom